# Relaxed crystal structures (computed, machine-learned potential, ±0.03 eV/atom)

NaY2Sc2PS5O24
Space group P1 (No. 1), 105 atoms in the conventional cell
Cell: a = 8.565 Å, b = 8.576 Å, c = 23.460 Å, α = 89.46 °, β = 89.19 °, γ = 61.45 °
Na: neighbours 5 to 6 O at 2.24–2.74 Å
Y: neighbours 6 to 7 O at 2.12–2.61 Å
Sc: neighbours 6 O at 1.95–2.15 Å
P: neighbours 4 O at 1.51–1.58 Å
S: neighbours 4 O at 1.45–1.49 Å
O: neighbours 0 to 1 S at 1.45–1.49 Å, 0 to 1 Sc at 1.95–2.15 Å, 0 to 1 P at 1.51–1.58 Å, 0 to 2 Y at 2.12–2.61 Å, 0 to 1 Na at 2.24–2.74 Å
Volume 504.5 Å³ per formula unit, formation energy -2.519 eV/atom

Li2CuPO4
Space group Pmn2_1 (No. 31), 16 atoms in the conventional cell
Cell: a = 6.195 Å, b = 5.193 Å, c = 4.970 Å
Li ×4 at 0.7505 0.3241 0.9978; neighbours 4 O at 1.92–1.96 Å
Cu ×2 at 0.0000 0.1872 0.5000; neighbours 4 O at 2.05–2.23 Å
P ×2 at 0.5000 0.1814 0.5020; neighbours 4 O at 1.53 Å
O ×4 at 0.7991 0.6809 0.8872; neighbours 1 P at 1.54 Å, 2 Li at 1.96 Å, 1 Cu at 2.05 Å
O ×2 at 0.0000 0.7979 0.3100; neighbours 1 P at 1.53 Å, 2 Li at 1.92 Å, 1 Cu at 2.23 Å
O ×2 at 0.5000 0.8960 0.4179; neighbours 1 P at 1.54 Å, 2 Li at 1.96 Å, 1 Cu at 2.12 Å
Volume 79.9 Å³ per formula unit, formation energy -2.276 eV/atom

Nb2SiTe4
Space group C2/m (No. 12), 14 atoms in the conventional cell
Cell: a = 15.114 Å, b = 3.679 Å, c = 6.640 Å, β = 112.32 °
Nb ×4 at 0.7416 0.5000 0.6707; neighbours 6 Te at 2.75–2.98 Å, 4 Nb at 3.00–3.68 Å
Si ×2 at 0.5000 0.0000 0.0000; neighbours 6 Te at 2.81–2.89 Å
Te ×4 at 0.8971 0.5000 0.5471; neighbours 3 Nb at 2.75–2.77 Å, 1 Si at 2.81 Å
Te ×4 at 0.6458 0.5000 0.9896; neighbours 2 Si at 2.89 Å, 3 Nb at 2.91–2.98 Å
Volume 170.8 Å³ per formula unit, formation energy -0.332 eV/atom